## Crystal structures of ScCu2Al (calculated, from a machine-learned potential, ±3 kJ/mol)

1) P4/mmm, 59.8 Å³ per formula unit, relative energy 63.4 kJ/mol; a = 3.019 Å, c = 6.560 Å
   Sc (0.000, 0.000, 0.500): 8 Cu at 2.82 Å, 4 Sc at 3.02 Å, 2 Al at 3.28 Å
   Al (0.000, 0.000, 0.000): 8 Cu at 2.57 Å, 4 Al at 3.02 Å, 2 Sc at 3.28 Å
   Cu (0.500, 0.500, 0.218): 4 Al at 2.57 Å, 4 Sc at 2.82 Å, 5 Cu at 2.86–3.02 Å
2) Fm-3m, 58.9 Å³ per formula unit, relative energy 0.0 kJ/mol; a = 6.177 Å
   Sc (0.000, 0.000, 0.500): 8 Cu at 2.67 Å, 6 Al at 3.09 Å
   Al (0.000, 0.000, 0.000): 8 Cu at 2.67 Å, 6 Sc at 3.09 Å
   Cu (0.250, 0.750, 0.250): 4 Al at 2.67 Å, 4 Sc at 2.67 Å, 6 Cu at 3.09 Å